# Crystal structure (calculated, ±5 kJ/mol per atom)

### Sr21Mn4Sb18
Space group C2/m (No. 12), 172 atoms in the conventional cell
Cell: a = 18.156 Å, b = 17.349 Å, c = 17.787 Å, β = 91.96 °
Sr ×8 at 0.4292 0.3311 0.1586; neighbours 6 Sb at 3.21–3.67 Å, 1 Mn at 3.61 Å, 8 Sr at 3.96–4.52 Å
Sr ×8 at 0.6592 0.6630 0.4370; neighbours 6 Sb at 3.29–3.52 Å, 8 Sr at 3.75–4.63 Å
Sr ×8 at 0.3897 0.8802 0.4222; neighbours 6 Sb at 3.24–3.96 Å, 9 Sr at 3.83–4.79 Å, 1 Mn at 3.87 Å
Sr ×8 at 0.5855 0.1640 0.1454; neighbours 6 Sb at 3.27–3.59 Å, 2 Mn at 3.43–3.79 Å, 7 Sr at 3.65–4.44 Å
Sr ×8 at 0.7456 0.1786 0.7573; neighbours 6 Sb at 3.18–3.86 Å, 2 Mn at 3.49–3.67 Å, 8 Sr at 3.93–4.69 Å
Sr ×4 at 0.0963 0.0000 0.2554; neighbours 7 Sb at 3.16–3.96 Å, 10 Sr at 4.17–4.52 Å
Sr ×8 at 0.4469 0.3754 0.3806; neighbours 6 Sb at 3.22–3.50 Å, 9 Sr at 3.89–4.62 Å, 1 Mn at 4.00 Å
Sr ×8 at 0.3813 0.3733 0.9438; neighbours 7 Sb at 3.23–4.08 Å, 10 Sr at 3.96–4.69 Å
Sr ×4 at 0.7634 0.0000 0.0895; neighbours 7 Sb at 3.36–3.78 Å, 2 Mn at 3.43 Å, 8 Sr at 4.06–4.44 Å
Sr ×8 at 0.3647 0.8688 0.0578; neighbours 7 Sb at 3.34–4.16 Å, 8 Sr at 3.80–4.68 Å, 2 Mn at 4.04–4.22 Å
Sr ×8 at 0.4169 0.8444 0.6497; neighbours 6 Sb at 3.19–3.47 Å, 7 Sr at 3.65–4.69 Å, 2 Mn at 3.87–3.97 Å
Sr ×4 at 0.7519 0.0000 0.4214; neighbours 7 Sb at 3.41–3.79 Å, 2 Mn at 3.62 Å, 8 Sr at 4.08–4.38 Å
Mn ×8 at 0.2362 0.8897 0.7504; neighbours 4 Sb at 2.82–3.00 Å, 7 Sr at 3.43–4.00 Å
Mn ×4 at 0.5006 0.0000 0.2066; neighbours 4 Sb at 2.76–2.86 Å, 1 Mn at 2.95 Å, 6 Sr at 3.43–4.22 Å
Mn ×4 at 0.3434 0.0000 0.2435; neighbours 4 Sb at 2.83–2.86 Å, 1 Mn at 2.95 Å, 6 Sr at 3.49–4.04 Å
Sb ×8 at 0.4200 0.6815 0.7428; neighbours 8 Sr at 3.16–3.79 Å
Sb ×8 at 0.2310 0.1925 0.6134; neighbours 1 Mn at 2.82 Å, 7 Sr at 3.34–3.96 Å
Sb ×8 at 0.4288 0.8640 0.2381; neighbours 2 Mn at 2.76–2.83 Å, 6 Sr at 3.26–3.67 Å
Sb ×4 at 0.1218 0.0000 0.7438; neighbours 2 Mn at 2.82 Å, 7 Sr at 3.31–3.96 Å
Sb ×8 at 0.2424 0.8066 0.8983; neighbours 1 Mn at 3.00 Å, 8 Sr at 3.27–4.08 Å
Sb ×4 at 0.3499 0.0000 0.7488; neighbours 3 Mn at 2.80 Å, 6 Sr at 3.47–3.59 Å
Sb ×4 at 0.7591 0.0000 0.8806; neighbours 1 Mn at 2.84 Å, 8 Sr at 3.29–3.80 Å
Sb ×4 at 0.5000 0.2453 0.5000; neighbours 8 Sr at 3.22–3.52 Å
Sb ×4 at 0.5565 0.0000 0.0583; neighbours 1 Mn at 2.86 Å, 1 Sb at 2.87 Å, 7 Sr at 3.27–4.16 Å
Sb ×4 at 0.5474 0.0000 0.4377; neighbours 1 Sb at 2.85 Å, 7 Sr at 3.19–3.73 Å
Sb ×4 at 0.9281 0.0000 0.5334; neighbours 1 Sb at 2.90 Å, 8 Sr at 3.29–3.80 Å
Sb ×4 at 0.0341 0.0000 0.9268; neighbours 1 Sb at 2.92 Å, 8 Sr at 3.38–3.95 Å
Sb ×4 at 0.5000 0.7547 0.0000; neighbours 8 Sr at 3.23–3.47 Å
Sb ×4 at 0.7464 0.0000 0.6275; neighbours 1 Mn at 2.86 Å, 8 Sr at 3.33–3.86 Å
Volume 1399.8 Å³ per formula unit, formation energy -4625 kJ/mol